Crystal structures (calculated, ±0.05 eV/atom)

DyCuSi
Space group P6_3/mmc (No. 194), 6 atoms in the conventional cell
Cell: a = 4.138 Å, c = 7.399 Å
Dy ×2; neighbours 6 Cu at 3.02 Å, 6 Si at 3.02 Å, 8 Dy at 3.70–4.14 Å
Cu ×2; neighbours 3 Si at 2.39 Å, 6 Dy at 3.02 Å
Si ×2; neighbours 3 Cu at 2.39 Å, 6 Dy at 3.02 Å
Volume 54.9 Å³ per formula unit, formation energy -0.708 eV/atom

---

Pr5B2C5
Space group P4/ncc (No. 130), 48 atoms in the conventional cell
Cell: a = 8.541 Å, c = 10.915 Å
Pr ×16; neighbours 6 C at 2.54–3.37 Å, 3 B at 2.70–3.55 Å, 11 Pr at 3.49–4.89 Å
Pr ×4; neighbours 6 C at 2.58–2.88 Å, 4 B at 3.44 Å, 12 Pr at 3.73–3.93 Å
B ×8; neighbours 2 C at 1.46 Å, 8 Pr at 2.70–3.55 Å
C ×16; neighbours 1 B at 1.46 Å, 6 Pr at 2.54–3.37 Å
C ×4; neighbours 6 Pr at 2.58–2.88 Å
Volume 199.1 Å³ per formula unit, formation energy -0.421 eV/atom

---

SrMg
Space group P4/nmm (No. 129), 4 atoms in the conventional cell
Cell: a = 4.031 Å, c = 9.160 Å
Sr ×2; neighbours 5 Mg at 3.63–3.69 Å, 8 Sr at 4.03–4.29 Å
Mg ×2; neighbours 4 Mg at 3.19 Å, 5 Sr at 3.63–3.69 Å
Volume 74.4 Å³ per formula unit, formation energy -0.012 eV/atom

---

La3Ti
Space group P6_3/mmc (No. 194), 8 atoms in the conventional cell
Cell: a = 7.185 Å, c = 5.668 Å
La ×6; neighbours 12 La at 3.39–4.93 Å, 4 Ti at 3.45–3.59 Å
Ti ×2; neighbours 12 La at 3.45–3.59 Å
Volume 126.7 Å³ per formula unit, formation energy 0.245 eV/atom

Crystal structure

### PrZn3
Space group Pnma (No. 62), 16 atoms in the conventional cell
Cell: a = 6.595 Å, b = 4.558 Å, c = 10.342 Å
Pr ×4 at 0.7575 0.7500 0.6508; neighbours 15 Zn at 3.06–3.56 Å, 6 Pr at 3.88–5.02 Å
Zn ×4 at 0.0518 0.7500 0.1243; neighbours 5 Zn at 2.52–2.76 Å, 5 Pr at 3.07–3.49 Å
Zn ×4 at 0.4336 0.7500 0.1354; neighbours 5 Zn at 2.52–2.79 Å, 5 Pr at 3.06–3.42 Å
Zn ×4 at 0.7428 0.7500 0.9513; neighbours 6 Zn at 2.71–2.79 Å, 5 Pr at 3.07–3.56 Å
Volume 77.7 Å³ per formula unit, formation energy -0.354 eV/atom